# Relaxed crystal structure (calculated, machine-learned potential, ±0.05 eV/atom)

LuCo3
Space group R-3m (No. 166), 36 atoms in the conventional cell
Cell: a = 4.944 Å, c = 24.003 Å
Lu ×6 at 0.0000 0.0000 0.8596
Lu ×3 at 0.0000 0.0000 0.0000
Co ×18 at 0.0031 0.5015 0.9178
Co ×6 at 0.6667 0.3333 0.9990
Co ×3 at 0.6667 0.3333 0.8333
Volume 56.4 Å³ per formula unit, formation energy -0.214 eV/atom